Crystal structures (calculated, machine-learned potential, ±0.05 eV/atom)

### KMo6S8
Space group P-1 (No. 2), 15 atoms in the conventional cell
Cell: a = 6.528 Å, b = 6.532 Å, c = 6.587 Å, α = 88.38 °, β = 89.17 °, γ = 88.11 °
K ×1; neighbours 8 S at 2.85–3.18 Å
Mo ×2; neighbours 5 S at 2.40–2.54 Å, 4 Mo at 2.63–2.79 Å
Mo ×2; neighbours 5 S at 2.36–2.50 Å, 4 Mo at 2.69–2.82 Å
Mo ×2; neighbours 5 S at 2.38–2.53 Å, 4 Mo at 2.63–2.82 Å
S ×2; neighbours 3 Mo at 2.36–2.40 Å, 1 K at 2.85 Å
S ×2; neighbours 4 Mo at 2.43–2.53 Å, 1 K at 3.18 Å
S ×2; neighbours 4 Mo at 2.45–2.54 Å, 1 K at 3.18 Å
S ×2; neighbours 4 Mo at 2.45–2.50 Å, 1 K at 3.16 Å
Volume 280.6 Å³ per formula unit, formation energy -0.848 eV/atom

---

### Li2Mg
Space group P-3m1 (No. 164), 6 atoms in the conventional cell
Cell: a = 3.117 Å, c = 15.203 Å
Li ×2; neighbours 12 Li at 3.08–3.12 Å
Li ×2; neighbours 9 Li at 3.08–3.12 Å, 3 Mg at 3.09 Å
Mg ×2; neighbours 3 Li at 3.09 Å, 9 Mg at 3.12–3.20 Å
Volume 64.0 Å³ per formula unit, formation energy -0.009 eV/atom

---

### Li3V2F9
Space group Cc (No. 9), 56 atoms in the conventional cell
Cell: a = 8.593 Å, b = 4.976 Å, c = 13.881 Å, β = 90.28 °
Li ×4; neighbours 6 F at 1.88–2.16 Å
Li ×4; neighbours 6 F at 1.89–2.17 Å
Li ×4; neighbours 6 F at 1.93–2.15 Å
V ×4; neighbours 6 F at 1.86–2.04 Å, 1 V at 2.83 Å
V ×4; neighbours 6 F at 1.87–2.01 Å, 1 V at 2.83 Å
F ×4; neighbours 1 V at 1.87 Å, 3 Li at 2.08–2.17 Å
F ×4; neighbours 1 V at 1.94 Å, 3 Li at 2.03–2.10 Å
F ×4; neighbours 1 V at 1.88 Å, 3 Li at 2.08–2.15 Å
F ×4; neighbours 1 Li at 1.93 Å, 2 V at 2.00–2.02 Å
F ×4; neighbours 1 V at 1.87 Å, 2 Li at 1.93–1.99 Å
F ×4; neighbours 1 Li at 1.88 Å, 2 V at 2.01–2.04 Å
F ×4; neighbours 2 Li at 1.89–1.93 Å, 1 V at 1.92 Å
F ×4; neighbours 1 Li at 1.91 Å, 2 V at 1.98–2.02 Å
F ×4; neighbours 1 V at 1.86 Å, 2 Li at 1.93–1.99 Å
Volume 148.4 Å³ per formula unit, formation energy -3.144 eV/atom

---

### CaMg6HfO8
Space group P4/mmm (No. 123), 16 atoms in the conventional cell
Cell: a = 4.377 Å, c = 8.820 Å
Ca ×1; neighbours 6 O at 2.19–2.23 Å
Hf ×1; neighbours 6 O at 2.18 Å
Mg ×1; neighbours 6 O at 2.19 Å
Mg ×1; neighbours 6 O at 2.19–2.22 Å
Mg ×4; neighbours 6 O at 2.18–2.23 Å
O ×2; neighbours 1 Hf at 2.18 Å, 4 Mg at 2.19 Å, 1 Ca at 2.23 Å
O ×2; neighbours 6 Mg at 2.19–2.22 Å
O ×2; neighbours 4 Mg at 2.18 Å, 2 Ca at 2.19 Å
O ×2; neighbours 2 Hf at 2.19 Å, 4 Mg at 2.19–2.23 Å
Volume 169.0 Å³ per formula unit, formation energy -2.778 eV/atom

---

### CaAlSi
Space group P-6m2 (No. 187), 15 atoms in the conventional cell
Cell: a = 4.175 Å, c = 21.857 Å
Ca ×2; neighbours 6 Si at 3.14 Å, 6 Al at 3.41–3.43 Å, 7 Ca at 4.18–4.35 Å
Ca ×2; neighbours 6 Al at 3.14–3.24 Å, 6 Si at 3.24–3.39 Å, 7 Ca at 4.18–4.32 Å
Ca ×1; neighbours 6 Al at 3.08 Å, 6 Si at 3.36 Å, 8 Ca at 4.18–4.35 Å
Al ×2; neighbours 3 Si at 2.45 Å, 6 Ca at 3.08–3.43 Å
Al ×2; neighbours 3 Si at 2.44 Å, 6 Ca at 3.14–3.41 Å
Al ×1; neighbours 3 Si at 2.41 Å, 6 Ca at 3.24 Å
Si ×2; neighbours 3 Al at 2.45 Å, 6 Ca at 3.14–3.36 Å
Si ×2; neighbours 3 Al at 2.44 Å, 6 Ca at 3.15–3.39 Å
Si ×1; neighbours 3 Al at 2.41 Å, 6 Ca at 3.24 Å
Volume 66.0 Å³ per formula unit, formation energy -0.393 eV/atom

---

### V5S4
Space group I4/m (No. 87), 18 atoms in the conventional cell
Cell: a = 8.942 Å, c = 3.183 Å
V ×8; neighbours 5 S at 2.33–2.42 Å, 2 V at 2.63 Å
V ×2; neighbours 4 S at 2.49 Å, 8 V at 2.63 Å
S ×8; neighbours 6 V at 2.33–2.49 Å
Volume 127.2 Å³ per formula unit, formation energy -1.035 eV/atom